Relaxed crystal structures (calculated, ±3 kJ/mol per atom)

Ca2PbAl8O15
Space group Pnma (No. 62), 104 atoms in the conventional cell
Cell: a = 5.346 Å, b = 27.911 Å, c = 8.873 Å
Ca ×8 at 0.5541 0.3896 0.9305; neighbours 7 O at 2.26–3.13 Å
Al ×8 at 0.6225 0.4612 0.6629; neighbours 4 O at 1.72–1.77 Å
Al ×8 at 0.5115 0.3106 0.6527; neighbours 4 O at 1.75–1.77 Å
Al ×8 at 0.4640 0.3383 0.3128; neighbours 4 O at 1.72–1.78 Å
Al ×8 at 0.6949 0.4405 0.3052; neighbours 5 O at 1.72–2.16 Å
Pb ×4 at 0.9183 0.2500 0.4555; neighbours 5 O at 2.29–3.02 Å
O ×8 at 0.9019 0.4768 0.1970; neighbours 3 Al at 1.76–1.87 Å
O ×4 at 0.5369 0.2500 0.6005; neighbours 2 Al at 1.76 Å, 1 Pb at 2.41 Å
O ×8 at 0.3788 0.3409 0.4999; neighbours 2 Al at 1.72–1.75 Å, 1 Ca at 2.29 Å
O ×8 at 0.3266 0.3264 0.8101; neighbours 2 Al at 1.77 Å, 2 Ca at 2.39–3.13 Å, 1 Pb at 3.02 Å
O ×8 at 0.5146 0.3935 0.2183; neighbours 3 Al at 1.78–2.16 Å, 1 Ca at 2.56 Å
O ×8 at 0.7516 0.4414 0.4965; neighbours 2 Al at 1.72 Å, 1 Ca at 2.26 Å
O ×8 at 0.2481 0.3064 0.2010; neighbours 2 Al at 1.76 Å, 1 Pb at 2.29 Å
O ×8 at 0.8323 0.4358 0.7945; neighbours 2 Al at 1.75–1.77 Å, 2 Ca at 2.31–2.66 Å
Volume 331.0 Å³ per formula unit, formation energy -8262 kJ/mol

---

CaPrAl3O7
Space group Cmm2 (No. 35), 48 atoms in the conventional cell
Cell: a = 10.850 Å, b = 11.049 Å, c = 5.097 Å
Ca ×4 at 0.1596 0.0000 0.5153; neighbours 8 O at 2.41–2.92 Å
Pr ×4 at 0.0000 0.3362 0.4931; neighbours 8 O at 2.38–2.81 Å
Al ×4 at 0.3539 0.0000 0.9603; neighbours 4 O at 1.73–1.75 Å
Al ×4 at 0.0000 0.1413 0.0418; neighbours 4 O at 1.73–1.76 Å
Al ×4 at 0.2500 0.7500 0.9947; neighbours 4 O at 1.75 Å
O ×4 at 0.3626 0.0000 0.2995; neighbours 1 Al at 1.73 Å, 1 Ca at 2.46 Å, 2 Pr at 2.54 Å
O ×4 at 0.0000 0.1442 0.7032; neighbours 1 Al at 1.73 Å, 1 Pr at 2.38 Å, 2 Ca at 2.54 Å
O ×2 at 0.0000 0.0000 0.1868; neighbours 2 Al at 1.73 Å, 2 Ca at 2.41 Å
O ×2 at 0.5000 0.0000 0.8154; neighbours 2 Al at 1.75 Å, 2 Pr at 2.44 Å
O ×8 at 0.2882 0.8750 0.8006; neighbours 2 Al at 1.75 Å, 1 Ca at 2.44 Å, 1 Pr at 2.81 Å
O ×8 at 0.1238 0.2161 0.1949; neighbours 2 Al at 1.75 Å, 1 Pr at 2.42 Å, 1 Ca at 2.92 Å
Volume 152.8 Å³ per formula unit, formation energy -4113 kJ/mol

---

Ca4Al6SO16
Space group Aem2 (No. 39), 108 atoms in the conventional cell
Cell: a = 12.906 Å, b = 13.044 Å, c = 9.141 Å
Ca ×8 at 0.7555 0.4462 0.8254; neighbours 6 O at 2.29–2.77 Å
Ca ×4 at 0.0031 0.2500 0.7763; neighbours 8 O at 2.25–3.08 Å
Ca ×4 at 0.4331 0.7500 0.1895; neighbours 6 O at 2.28–3.11 Å
Al ×4 at 0.0000 0.5000 0.7904; neighbours 4 O at 1.73 Å
Al ×8 at 0.8698 0.6263 0.0375; neighbours 4 O at 1.72–1.74 Å
Al ×8 at 0.3808 0.3744 0.0091; neighbours 4 O at 1.75–1.77 Å
Al ×4 at 0.5000 0.5000 0.2583; neighbours 4 O at 1.76 Å
S ×4 at 0.7743 0.2500 0.0275; neighbours 4 O at 1.45–1.48 Å
O ×8 at 0.5337 0.6087 0.1554; neighbours 2 Al at 1.75 Å, 1 Ca at 2.28 Å
O ×8 at 0.6079 0.5403 0.8611; neighbours 2 Al at 1.76 Å, 1 Ca at 2.29 Å
O ×4 at 0.9114 0.7500 0.9981; neighbours 2 Al at 1.74 Å, 2 Ca at 2.31–2.80 Å
O ×4 at 0.5964 0.7500 0.9393; neighbours 2 Al at 1.77 Å, 2 Ca at 2.32–3.11 Å
O ×8 at 0.8963 0.5506 0.8875; neighbours 2 Al at 1.72 Å, 2 Ca at 2.34–3.08 Å
O ×8 at 0.7416 0.8948 0.0851; neighbours 2 Al at 1.73 Å, 1 Ca at 2.30 Å
O ×4 at 0.1509 0.7500 0.1455; neighbours 1 S at 1.45 Å, 1 Ca at 2.25 Å
O ×8 at 0.0633 0.5974 0.6980; neighbours 2 Al at 1.73 Å, 2 Ca at 2.28–2.67 Å
O ×8 at 0.2933 0.6584 0.0370; neighbours 1 S at 1.48 Å, 2 Ca at 2.45–2.57 Å
O ×4 at 0.8258 0.2500 0.8826; neighbours 1 S at 1.48 Å, 3 Ca at 2.49–2.77 Å
Volume 384.7 Å³ per formula unit, formation energy -8458 kJ/mol

---

Ca3Al2SO16
Space group C2/c (No. 15), 88 atoms in the conventional cell
Cell: a = 13.703 Å, b = 9.420 Å, c = 9.831 Å, β = 93.12 °
Ca ×8 at 0.2827 0.7734 0.1949; neighbours 9 O at 2.36–2.77 Å
Ca ×4 at 0.5000 0.5256 0.7500; neighbours 8 O at 2.34–2.71 Å
Al ×8 at 0.2022 0.0870 0.9862; neighbours 6 O at 1.78–1.99 Å
S ×4 at 0.5000 0.1993 0.7500; neighbours 4 O at 1.46–1.50 Å
O ×8 at 0.8444 0.8865 0.1886; neighbours 1 Al at 1.82 Å, 2 Ca at 2.34–2.39 Å
O ×8 at 0.9043 0.9856 0.9396; neighbours 1 Al at 1.80 Å, 1 Ca at 2.37 Å
O ×8 at 0.7569 0.0928 0.0031; neighbours 1 Al at 1.78 Å, 2 Ca at 2.36–2.55 Å
O ×8 at 0.4469 0.7030 0.1502; neighbours 1 S at 1.50 Å, 2 Ca at 2.41–2.46 Å
O ×8 at 0.4247 0.1146 0.8109; neighbours 1 S at 1.46 Å, 1 Ca at 2.44 Å
O ×8 at 0.4135 0.7529 0.8614; neighbours 2 Ca at 2.71–2.73 Å
O ×8 at 0.2319 0.9612 0.6808; neighbours 1 Al at 1.99 Å, 2 Ca at 2.54–2.60 Å
O ×8 at 0.3007 0.2195 0.9767; neighbours 2 Al at 1.84–1.86 Å, 1 Ca at 2.77 Å
Volume 316.8 Å³ per formula unit, formation energy -2752 kJ/mol

---

Ca4Al6SO16
Space group I-43m (No. 217), 54 atoms in the conventional cell
Cell: a = 9.308 Å
Ca ×8 at 0.2643 0.2643 0.2643; neighbours 7 O at 2.32–2.94 Å
Al ×12 at 0.0000 0.5000 0.2500; neighbours 4 O at 1.73 Å
S ×2 at 0.5000 0.5000 0.5000; neighbours 4 O at 1.48 Å
O ×24 at 0.4674 0.1587 0.1587; neighbours 2 Al at 1.73 Å, 2 Ca at 2.35–2.94 Å
O ×8 at 0.4085 0.4085 0.4085; neighbours 1 S at 1.48 Å, 1 Ca at 2.32 Å
Volume 403.3 Å³ per formula unit, formation energy -8338 kJ/mol

---

Ca4Al6SO16
Space group Pcc2 (No. 27), 108 atoms in the conventional cell
Cell: a = 12.954 Å, b = 13.103 Å, c = 9.143 Å
Ca ×4 at 0.9409 0.2502 0.6478; neighbours 6 O at 2.25–3.07 Å
Ca ×4 at 0.7452 0.9362 0.7915; neighbours 6 O at 2.31–2.84 Å
Ca ×4 at 0.7415 0.5265 0.7434; neighbours 6 O at 2.29–3.02 Å
Ca ×4 at 0.5070 0.2542 0.7217; neighbours 7 O at 2.28–2.80 Å
Al ×2 at 0.5000 0.5000 0.7305; neighbours 4 O at 1.73 Å
Al ×2 at 0.5000 0.0000 0.7465; neighbours 4 O at 1.73–1.75 Å
Al ×2 at 0.0000 0.0000 0.7208; neighbours 4 O at 1.76 Å
Al ×2 at 0.0000 0.5000 0.6974; neighbours 4 O at 1.75–1.76 Å
Al ×4 at 0.3722 0.1219 0.4929; neighbours 4 O at 1.73–1.75 Å
Al ×4 at 0.8804 0.6298 0.4505; neighbours 4 O at 1.73–1.76 Å
Al ×4 at 0.6298 0.6309 0.4788; neighbours 4 O at 1.73–1.74 Å
Al ×4 at 0.8786 0.8782 0.4693; neighbours 4 O at 1.75–1.77 Å
S ×4 at 0.7224 0.2645 0.4714; neighbours 4 O at 1.46–1.49 Å
O ×4 at 0.3355 0.2658 0.1079; neighbours 1 S at 1.46 Å, 1 Ca at 2.30 Å
O ×4 at 0.1907 0.1904 0.9833; neighbours 1 S at 1.49 Å, 2 Ca at 2.40–2.55 Å
O ×4 at 0.2351 0.3667 0.9430; neighbours 1 S at 1.47 Å, 1 Ca at 2.32 Å
O ×4 at 0.3419 0.2297 0.8476; neighbours 1 S at 1.48 Å, 2 Ca at 2.45–2.50 Å
O ×4 at 0.5885 0.2455 0.9485; neighbours 2 Al at 1.73–1.75 Å, 2 Ca at 2.33–2.79 Å
O ×4 at 0.4292 0.4066 0.6415; neighbours 2 Al at 1.73 Å, 2 Ca at 2.35–2.55 Å
O ×4 at 0.4463 0.0995 0.6483; neighbours 2 Al at 1.73 Å, 2 Ca at 2.28–2.84 Å
O ×4 at 0.2426 0.6032 0.0153; neighbours 2 Al at 1.73 Å, 2 Ca at 2.32–3.02 Å
O ×4 at 0.4038 0.4356 0.3231; neighbours 2 Al at 1.73 Å, 2 Ca at 2.34–2.80 Å
O ×4 at 0.1048 0.4469 0.2938; neighbours 2 Al at 1.76 Å, 2 Ca at 2.29–2.96 Å
O ×4 at 0.2440 0.8956 0.0466; neighbours 2 Al at 1.75 Å, 1 Ca at 2.31 Å
O ×4 at 0.1090 0.0347 0.3246; neighbours 2 Al at 1.75 Å, 1 Ca at 2.31 Å
O ×4 at 0.3929 0.0421 0.3454; neighbours 2 Al at 1.73–1.75 Å, 1 Ca at 2.32 Å
O ×4 at 0.9039 0.2440 0.8948; neighbours 2 Al at 1.76 Å, 2 Ca at 2.31–3.07 Å
O ×4 at 0.0353 0.1074 0.6164; neighbours 2 Al at 1.76 Å, 1 Ca at 2.25 Å
O ×4 at 0.0376 0.3930 0.5968; neighbours 2 Al at 1.73 Å, 1 Ca at 2.30 Å
Volume 387.9 Å³ per formula unit, formation energy -8456 kJ/mol